Crystal structures (calculated, ±1.2 kcal/mol per atom)

Lu2Ni12P7
Space group P-6 (No. 174), 21 atoms in the conventional cell
Cell: a = 9.008 Å, c = 3.614 Å
Lu ×1 at 0.0000 0.0000 0.0000
Lu ×1 at 0.3333 0.6667 0.5000
Ni ×3 at 0.8206 0.6088 0.0000
Ni ×3 at 0.0497 0.7665 0.5000
Ni ×3 at 0.1015 0.3942 0.0000
Ni ×3 at 0.8834 0.4276 0.5000
P ×3 at 0.7820 0.7418 0.5000
P ×3 at 0.0764 0.6264 0.0000
P ×1 at 0.6667 0.3333 0.0000
Volume 254.0 Å³ per formula unit, formation energy -395 kcal/mol
Same arrangement of atoms: Er2Co12P7, Lu2Ni12As7, Sc2Co12P7, Mg2Co12P7

---

Li2CuF4
Space group I4_1/amd (No. 141), 28 atoms in the conventional cell, origin choice 2
Cell: a = 6.202 Å, c = 6.727 Å
Li ×8 at 0.2500 0.7500 0.7500
Cu ×4 at 0.0000 0.7500 0.1250
F ×16 at 0.5000 0.5431 0.7125
Volume 64.7 Å³ per formula unit, formation energy -420 kcal/mol

---

TeI
Space group P-1 (No. 2), 16 atoms in the conventional cell
Cell: a = 7.919 Å, b = 8.131 Å, c = 9.891 Å, α = 90.06 °, β = 103.24 °, γ = 104.33 °
Te ×2 at 0.2714 0.8137 0.8106
Te ×2 at 0.9990 0.5186 0.8005
Te ×2 at 0.7252 0.6838 0.7101
Te ×2 at 0.9959 0.9947 0.8058
I ×2 at 0.2873 0.8168 0.5363
I ×2 at 0.7123 0.6814 0.4306
I ×2 at 0.6963 0.1572 0.8282
I ×2 at 0.3000 0.3108 0.9350
Volume 74.9 Å³ per formula unit, formation energy -3 kcal/mol


Crystal structure (±0.7 kcal/mol per atom)

### KSrMnBiO6
Space group F-43m (No. 216), 40 atoms in the conventional cell
Cell: a = 7.912 Å
K ×4 at 0.5000 0.0000 0.0000
Sr ×4 at 0.0000 0.0000 0.0000
Mn ×4 at 0.2500 0.2500 0.2500
Bi ×4 at 0.2500 0.7500 0.2500
O ×24 at 0.0094 0.7500 0.7500
Volume 123.8 Å³ per formula unit, formation energy -413 kcal/mol
Same arrangement of atoms: KSrPrWO6, SrCaTbTiO6, SrSnNbVO6, KSrCeWO6